Lowest-energy products of mixtures of solids, 0 K (calculated, from a machine-learned potential)

Si3N4 + 7 Tb ⟶ 4 TbN + 3 TbSi   -11.17 ± 1.2 eV
3 SiS2 + 2 Dy2S3 ⟶ Dy4Si3S12   -0.49 ± 0.4 eV
SiI4 + SnI4: no products of lower energy found

* * *

NbI5 + RhI3: no products of lower energy found
DyN + HoN: no products of lower energy found
MoSe2 + 2 Zn ⟶ Mo + 2 ZnSe   -32 ± 4 kcal/mol
Cs2Se + 2 Bi2Se3 ⟶ Cs2Bi4Se7   -31 ± 9 kcal/mol
SnS + 2 Cs ⟶ Sn + Cs2S   -62 ± 3 kcal/mol
GaI3 + PrI3: no products of lower energy found